# Relaxed crystal structures (calculated, ±0.7 kcal/mol per atom)

### Li6CuS4
Space group Imm2 (No. 44), 22 atoms in the conventional cell
Cell: a = 3.549 Å, b = 12.919 Å, c = 7.142 Å
Li ×4 at 0.0000 0.8797 0.7102; neighbours 5 S at 2.42–2.93 Å
Li ×4 at 0.0000 0.6469 0.5380; neighbours 5 S at 2.53–2.64 Å
Li ×4 at 0.0000 0.6876 0.9192; neighbours 4 S at 2.36–2.45 Å
Cu ×2 at 0.0000 0.0000 0.2756; neighbours 3 S at 2.18–2.24 Å
S ×2 at 0.5000 0.5000 0.4699; neighbours 1 Cu at 2.18 Å, 6 Li at 2.42–2.64 Å
S ×4 at 0.5000 0.7511 0.7352; neighbours 8 Li at 2.36–2.64 Å
S ×2 at 0.5000 0.0000 0.4673; neighbours 2 Cu at 2.24 Å, 6 Li at 2.45–2.93 Å
Volume 163.7 Å³ per formula unit, formation energy -306 kcal/mol

### LiCuS2
Space group Pnnm (No. 58), 8 atoms in the conventional cell
Cell: a = 5.963 Å, b = 6.603 Å, c = 3.313 Å
Li ×2 at 0.0000 0.0000 0.0000; neighbours 6 S at 2.58–2.68 Å
Cu ×2 at 0.0000 0.5000 0.5000; neighbours 4 S at 2.22 Å
S ×4 at 0.1860 0.3531 0.0000; neighbours 2 Cu at 2.22 Å, 3 Li at 2.58–2.68 Å
Volume 65.2 Å³ per formula unit, formation energy -58 kcal/mol

### Li2CuS2
Space group P4_2/mcm (No. 132), 10 atoms in the conventional cell
Cell: a = 5.491 Å, c = 5.842 Å
Li ×4 at 0.5000 0.0000 0.7500; neighbours 4 S at 2.43 Å
Cu ×2 at 0.5000 0.5000 0.2500; neighbours 4 S at 2.30 Å
S ×4 at 0.2707 0.7293 0.5000; neighbours 2 Cu at 2.30 Å, 4 Li at 2.43 Å
Volume 88.1 Å³ per formula unit, formation energy -101 kcal/mol